## KBiSe2 polymorphs (computed, ±0.6 kcal/mol)

1) P1, 128.9 Å³ per formula unit, energy above the lowest 4.7 kcal/mol
   K: 6 Se at 3.16–3.29 Å
   Bi: 5 Se at 2.56–3.57 Å
   Se: 4 Bi at 2.81–3.57 Å, 2 K at 3.26–3.29 Å
   Se: 1 Bi at 2.56 Å, 4 K at 3.16 Å

2) C2/c, 128.4 Å³ per formula unit, energy above the lowest 0.0 kcal/mol
   K: 6 Se at 3.21–3.35 Å
   Bi: 4 Se at 2.68–2.97 Å
   Se: 2 Bi at 2.68–2.97 Å, 3 K at 3.21–3.35 Å